Polymorphs of Mg14TiSiO16 (computed, from a machine-learned potential, ±20 kJ/mol)

a) P1, 304.4 Å³ per formula unit, energy above the lowest 0.0 kJ/mol; a = 4.277 Å, b = 8.415 Å, c = 8.458 Å, α = 90.1 °, β = 90.0 °, γ = 90.1 °
   Mg: 6 O at 1.97–2.24 Å
   Ti: 6 O at 2.04–2.21 Å
   Si: 3 O at 1.64–1.93 Å
   O: 4 to 6 Mg at 1.97–2.24 Å, 0 to 2 Ti at 2.04–2.21 Å, 0 to 1 Si at 1.64–1.93 Å
b) Cm, 304.6 Å³ per formula unit, energy above the lowest 0.0 kJ/mol; a = 11.951 Å, b = 11.918 Å, c = 4.277 Å, β = 90.0 °
   Mg: 6 O at 1.97–2.20 Å
   Ti: 6 O at 2.14–2.17 Å
   Si: 3 O at 1.64–1.91 Å
   O: 4 to 6 Mg at 1.97–2.20 Å, 0 to 2 Ti at 2.14–2.17 Å, 0 to 1 Si at 1.64–1.91 Å